Mg14JVO16 (P4/mmm), J = Ti, Fe, Co, Ni, Cu and Zn (calculated, from a machine-learned potential, ±0.03 eV per atom)

compound,a (Å),c (Å),volume per formula unit (Å³),formation energy from the elements (eV per formula unit)
Mg14TiVO16,8.433,4.210,299.4,-95.71
Mg14FeVO16,8.414,4.198,297.1,-94.33
Mg14CoVO16,8.397,4.198,296.0,-94.13
Mg14NiVO16,8.383,4.195,294.8,-94.23
Mg14CuVO16,8.423,4.190,297.3,-93.29
Mg14ZnVO16,8.396,4.202,296.2,-95.09


Polymorphs of Mg8V5O16 (±4 kcal/mol)

A) P-1, 291.0 Å³ per formula unit, energy above the lowest 0.0 kcal/mol
   Mg: 4 to 6 O at 1.95–2.14 Å
   V: 6 O at 1.90–2.15 Å
   O: 1 to 4 Mg at 1.95–2.14 Å, 1 to 3 V at 1.90–2.15 Å
B) P-1, 291.0 Å³ per formula unit, energy above the lowest 0.4 kcal/mol
   Mg: 4 to 6 O at 1.95–2.15 Å
   V: 6 O at 1.88–2.15 Å
   O: 1 to 4 Mg at 1.95–2.15 Å, 1 to 3 V at 1.88–2.15 Å


Mg6VE (Amm2), E = Cr, Mo and W (±0.05 eV/atom)

- Mg6VCr: a 4.874 Å, b 6.057 Å, c 10.856 Å, volume per formula unit 160.2 Å³, energy of formation 0.258 eV/atom
- Mg6VMo: a 4.759 Å, b 5.930 Å, c 10.911 Å, volume per formula unit 154.0 Å³, energy of formation 0.270 eV/atom
- Mg6VW: a 4.754 Å, b 5.915 Å, c 10.868 Å, volume per formula unit 152.8 Å³, energy of formation 0.337 eV/atom


Polymorphs of MgV6O15 (±14 kJ/mol)

A) Cm, 265.0 Å³ per formula unit, relative energy 0.0 kJ/mol; a = 14.973 Å, b = 3.630 Å, c = 10.205 Å, β = 107.1 °
   Mg: 5 O at 1.97–2.45 Å
   V: 6 O at 1.57–2.73 Å
   O: 1 to 4 V at 1.57–2.73 Å, 0 to 2 Mg at 1.97–2.45 Å
B) Cm, 275.0 Å³ per formula unit, relative energy 82.4 kJ/mol; a = 15.968 Å, b = 3.666 Å, c = 10.040 Å, β = 110.6 °
   Mg: 5 O at 1.95–2.13 Å
   V: 6 O at 1.57–2.67 Å
   O: 1 to 4 V at 1.57–2.67 Å, 0 to 2 Mg at 1.95–2.13 Å
C) Cm, 255.4 Å³ per formula unit, relative energy 0.0 kJ/mol; a = 15.266 Å, b = 3.575 Å, c = 10.044 Å, β = 111.2 °
   Mg: 5 O at 1.98–2.25 Å
   V: 6 O at 1.58–2.65 Å
   O: 1 to 4 V at 1.58–2.65 Å, 0 to 2 Mg at 1.98–2.25 Å
D) P1, 261.7 Å³ per formula unit, relative energy 35.0 kJ/mol; a = 3.613 Å, b = 8.106 Å, c = 9.909 Å, α = 66.5 °, β = 83.1 °, γ = 80.1 °
   Mg: 5 O at 1.99–2.19 Å
   V: 6 O at 1.57–2.73 Å
   O: 1 to 4 V at 1.57–2.73 Å, 0 to 2 Mg at 1.99–2.19 Å


MgEV3O8 (Cm), E = Ti, Fe, Co and Ni (±0.03 eV per atom)

| compound | a (Å) | b (Å) | c (Å) | β (°) | E–O distance (Å) | energy of formation (eV per formula unit) |
| --- | --- | --- | --- | --- | --- | --- |
| MgTiV3O8 | 12.097 | 3.844 | 6.650 | 105.9 | 1.73 | -35.10 |
| MgFeV3O8 | 11.862 | 3.896 | 6.605 | 106.2 | 1.95 | -30.45 |
| MgCoV3O8 | 11.879 | 3.865 | 6.689 | 106.1 | 1.97 | -30.04 |
| MgNiV3O8 | 11.792 | 3.902 | 6.567 | 105.9 | 1.97 | -29.91 |


Polymorphs of LiMg14V (±7 meV/atom)

A) P-6m2, 348.8 Å³ per formula unit, energy above the lowest 0 meV/atom
   Li: 12 Mg at 3.12–3.16 Å
   Mg: 10 to 12 Mg at 3.08–3.24 Å, 0 to 2 V at 3.05–3.16 Å, 0 to 2 Li at 3.12–3.16 Å
   V: 12 Mg at 3.05–3.16 Å

B) Amm2, 349.3 Å³ per formula unit, energy above the lowest 9 meV/atom
   Li: 10 Mg at 3.03–3.16 Å, 2 V at 3.18 Å
   Mg: 8 to 12 Mg at 3.06–3.22 Å, 0 to 2 V at 3.01–3.16 Å, 0 to 2 Li at 3.03–3.16 Å
   V: 10 Mg at 3.01–3.16 Å, 2 Li at 3.18 Å


Crystal structure (±0.03 eV/atom)

MgV4O9
Space group P4/n (No. 85), 28 atoms in the conventional cell, origin choice 2
Cell: a = 8.165 Å, c = 4.798 Å
Mg ×2 at 0.2500 0.2500 0.8020; neighbours 8 O at 2.23–2.31 Å
V ×8 at 0.1587 0.9657 0.3634; neighbours 5 O at 1.61–2.02 Å
O ×2 at 0.2500 0.7500 0.5000; neighbours 4 V at 2.02 Å
O ×8 at 0.5130 0.8172 0.9607; neighbours 1 V at 1.61 Å, 1 Mg at 2.31 Å
O ×8 at 0.1454 0.4517 0.5461; neighbours 3 V at 1.93–1.97 Å, 1 Mg at 2.23 Å
Volume 159.9 Å³ per formula unit, formation energy −2.572 eV/atom


Polymorphs of MgV3O8 (±1.9 kcal/mol)

1) P2_1/c, 148.3 Å³ per formula unit, relative energy 0.0 kcal/mol
   Mg: 6 O at 1.99–2.21 Å
   V: 4 to 6 O at 1.62–2.30 Å
   O: 1 to 2 V at 1.62–2.30 Å, 0 to 1 Mg at 1.99–2.21 Å

2) P1, 148.7 Å³ per formula unit, relative energy 33.2 kcal/mol
   Mg: 6 O at 1.99–2.27 Å
   V: 4 to 6 O at 1.62–2.27 Å
   O: 0 to 2 Mg at 1.99–2.27 Å, 0 to 2 V at 1.62–2.27 Å

3) C2/c, 148.3 Å³ per formula unit, relative energy 0.2 kcal/mol
   Mg: 6 O at 1.98–2.21 Å
   V: 4 to 6 O at 1.62–2.28 Å
   O: 1 to 2 V at 1.62–2.28 Å, 0 to 1 Mg at 1.98–2.21 Å